Relaxed crystal structures (calculated, from a machine-learned potential, ±0.03 eV/atom)

### AuClO2
Space group P1 (No. 1), 8 atoms in the conventional cell
Cell: a = 3.474 Å, b = 3.602 Å, c = 14.408 Å, α = 84.05 °, β = 83.24 °, γ = 67.46 °
Au ×1 at 0.6868 0.0695 0.0618; neighbours 2 Cl at 2.40 Å, 2 Au at 2.55 Å
Au ×1 at 0.3057 0.9224 0.9381; neighbours 2 Cl at 2.40 Å, 2 Au at 2.55 Å
Cl ×1 at 0.0908 0.1747 0.1730; neighbours 2 Au at 2.40 Å
Cl ×1 at 0.9017 0.8164 0.8269; neighbours 2 Au at 2.40 Å
O ×1 at 0.5358 0.5862 0.3645; neighbours 1 O at 1.21 Å
O ×1 at 0.7206 0.2002 0.5807; neighbours 1 O at 1.21 Å
O ×1 at 0.4691 0.4209 0.6355; neighbours 1 O at 1.21 Å
O ×1 at 0.2895 0.8098 0.4195; neighbours 1 O at 1.21 Å
Volume 82.5 Å³ per formula unit, formation energy −0.068 eV/atom

---

### AuClO2
Space group C222_1 (No. 20), 16 atoms in the conventional cell
Cell: a = 7.118 Å, b = 10.276 Å, c = 3.751 Å
Au ×4 at 0.7669 0.0000 0.5000; neighbours 2 O at 2.02 Å, 2 Cl at 2.38 Å
Cl ×4 at 0.0000 0.8617 0.7500; neighbours 2 Au at 2.38 Å
O ×8 at 0.9090 0.6123 0.2909; neighbours 1 O at 1.33 Å, 1 Au at 2.02 Å
Volume 68.6 Å³ per formula unit, formation energy 0.070 eV/atom